## Crystal structure (calculated, ±0.7 kcal/mol per atom)

MgEr6Ge2S14
Space group P3 (No. 143), 23 atoms in the conventional cell
Cell: a = 9.683 Å, c = 5.765 Å
Er ×3 at 0.9713 0.5283 0.2554; neighbours 8 S at 2.71–3.33 Å
Er ×3 at 0.6923 0.8053 0.7617; neighbours 8 S at 2.69–3.27 Å
Mg ×1 at 0.3333 0.6667 0.4629; neighbours 6 S at 2.54–2.57 Å
Ge ×1 at 0.6667 0.3333 0.8335; neighbours 4 S at 2.18–2.22 Å
Ge ×1 at 0.0000 0.0000 0.3419; neighbours 4 S at 2.18–2.21 Å
S ×3 at 0.1793 0.4128 0.2167; neighbours 1 Mg at 2.57 Å, 4 Er at 2.71–3.27 Å
S ×3 at 0.4852 0.9201 0.7002; neighbours 1 Mg at 2.54 Å, 4 Er at 2.69–3.33 Å
S ×1 at 0.6667 0.3333 0.4559; neighbours 1 Ge at 2.18 Å, 3 Er at 2.83 Å
S ×1 at 0.0000 0.0000 0.9634; neighbours 1 Ge at 2.18 Å, 3 Er at 2.86 Å
S ×3 at 0.4290 0.1860 0.9950; neighbours 1 Ge at 2.22 Å, 3 Er at 2.76–2.96 Å
S ×3 at 0.2379 0.1462 0.5020; neighbours 1 Ge at 2.21 Å, 3 Er at 2.77–2.98 Å
Volume 468.1 Å³ per formula unit, formation energy -987 kcal/mol
Same arrangement of atoms: MgY6Ge2S14, ZnY6Si2S14, AgDy6Ge2S14, CdNd6Ge2S14